# Crystal structures of LiFeF4 (computed, machine-learned potential, ±7 meV/atom)

1) Pbca, 78.4 Å³ per formula unit, energy above the lowest 119 meV/atom; a = 7.356 Å, b = 8.209 Å, c = 10.386 Å
   Li: 4 F at 1.80–2.07 Å
   Fe: 5 F at 1.83–2.03 Å
   F: 1 to 2 Fe at 1.83–2.03 Å, 1 Li at 1.80–2.07 Å
2) Pbcn, 63.7 Å³ per formula unit, energy above the lowest 9 meV/atom; a = 4.591 Å, b = 5.564 Å, c = 9.967 Å
   Li: 6 F at 2.02–2.06 Å
   Fe: 6 F at 1.87–1.99 Å
   F: 1 to 2 Fe at 1.87–1.99 Å, 1 to 2 Li at 2.02–2.06 Å
3) P2_1/c, 78.0 Å³ per formula unit, energy above the lowest 99 meV/atom; a = 5.037 Å, b = 8.085 Å, c = 8.205 Å, β = 111.0 °
   Li: 4 F at 1.82–2.05 Å
   Fe: 5 F at 1.82–2.03 Å
   F: 1 to 2 Fe at 1.82–2.03 Å, 1 Li at 1.82–2.05 Å
4) P-1, 68.9 Å³ per formula unit, energy above the lowest 65 meV/atom; a = 4.767 Å, b = 7.518 Å, c = 15.724 Å, α = 81.2 °, β = 81.6 °, γ = 88.7 °
   Li: 4 to 5 F at 1.80–2.31 Å
   Fe: 5 to 6 F at 1.82–2.03 Å
   F: 1 to 2 Fe at 1.82–2.03 Å, 0 to 3 Li at 1.80–2.31 Å
5) Pnma, 66.3 Å³ per formula unit, energy above the lowest 67 meV/atom; a = 9.742 Å, b = 6.055 Å, c = 4.498 Å
   Li: 6 F at 1.94–2.25 Å
   Fe: 6 F at 1.86–1.99 Å
   F: 1 to 2 Li at 1.94–2.25 Å, 1 to 2 Fe at 1.86–1.99 Å
6) Pbcn, 60.6 Å³ per formula unit, energy above the lowest 0 meV/atom; a = 4.462 Å, b = 11.391 Å, c = 4.766 Å
   Li: 6 F at 1.94–2.06 Å
   Fe: 6 F at 1.86–2.00 Å
   F: 1 to 2 Fe at 1.86–2.00 Å, 1 to 2 Li at 1.94–2.06 Å

* * *

# Relaxed crystal structures (±0.05 eV per atom)

### MgFe8O8F8
Space group Pm (No. 6), 25 atoms in the conventional cell
Cell: a = 9.384 Å, b = 3.037 Å, c = 9.675 Å, β = 90.69 °
Mg ×1 at 0.2655 0.5000 0.4991; neighbours 3 F at 1.90–2.01 Å, 3 O at 1.95–2.09 Å
Fe ×1 at 0.0047 0.5000 0.0004; neighbours 3 O at 1.89 Å, 3 F at 2.03–2.07 Å
Fe ×1 at 0.9774 0.5000 0.5088; neighbours 6 O at 1.91–2.28 Å
Fe ×1 at 0.2152 0.0000 0.2354; neighbours 3 O at 1.88–1.96 Å, 3 F at 2.10–2.15 Å
Fe ×1 at 0.2128 0.0000 0.7695; neighbours 3 O at 1.83–1.92 Å, 3 F at 2.11–2.48 Å
Fe ×1 at 0.5718 0.5000 0.4879; neighbours 3 O at 1.87–1.89 Å
Fe ×1 at 0.5032 0.5000 0.0059; neighbours 6 F at 2.02–2.10 Å
Fe ×1 at 0.7691 0.0000 0.2665; neighbours 3 O at 1.86–1.92 Å, 3 F at 2.05–2.14 Å
Fe ×1 at 0.7474 0.0000 0.7367; neighbours 3 O at 1.89–1.93 Å, 3 F at 2.11 Å
O ×1 at 0.1335 0.0000 0.4212; neighbours 3 Fe at 1.96–2.28 Å, 2 Mg at 2.09 Å
O ×1 at 0.0885 0.0000 0.9141; neighbours 3 Fe at 1.83–1.91 Å
O ×1 at 0.1308 0.5000 0.1547; neighbours 3 Fe at 1.88–1.89 Å
O ×1 at 0.1494 0.5000 0.6649; neighbours 3 Fe at 1.92–2.20 Å, 1 Mg at 1.95 Å
O ×1 at 0.6135 0.0000 0.3834; neighbours 3 Fe at 1.86 Å
O ×1 at 0.6488 0.5000 0.6694; neighbours 3 Fe at 1.89 Å
O ×1 at 0.8685 0.5000 0.3401; neighbours 3 Fe at 1.91 Å
O ×1 at 0.8958 0.0000 0.5997; neighbours 3 Fe at 1.92 Å
F ×1 at 0.3514 0.5000 0.3218; neighbours 1 Mg at 1.90 Å, 2 Fe at 2.15 Å
F ×1 at 0.3458 0.5000 0.8500; neighbours 3 Fe at 2.10 Å
F ×1 at 0.3845 0.0000 0.0957; neighbours 3 Fe at 2.08–2.10 Å
F ×1 at 0.3827 0.0000 0.5747; neighbours 2 Mg at 2.01 Å, 1 Fe at 2.48 Å
F ×1 at 0.6072 0.0000 0.9064; neighbours 3 Fe at 2.05–2.12 Å
F ×1 at 0.6616 0.5000 0.1489; neighbours 3 Fe at 2.02–2.14 Å
F ×1 at 0.8472 0.5000 0.8551; neighbours 3 Fe at 2.03–2.11 Å
F ×1 at 0.8876 0.0000 0.0898; neighbours 3 Fe at 2.05–2.07 Å
Volume 275.7 Å³ per formula unit, formation energy -53.22 eV per formula unit

### Ho4Co3B6
Space group R-3m (No. 166), 39 atoms in the conventional cell
Cell: a = 5.273 Å, c = 21.801 Å
Ho ×6 at 0.0000 0.0000 0.7449; neighbours 6 B at 2.61 Å, 7 Ho at 3.04–4.57 Å, 7 Co at 3.13–3.49 Å
Ho ×6 at 0.6667 0.3333 0.9226; neighbours 6 B at 2.62 Å, 8 Ho at 3.04–4.54 Å, 6 Co at 3.13–3.48 Å
Co ×3 at 0.0000 0.0000 0.0000; neighbours 2 Co at 2.43 Å, 12 Ho at 3.48 Å
Co ×6 at 0.0000 0.0000 0.8886; neighbours 6 B at 2.13 Å, 1 Co at 2.43 Å, 7 Ho at 3.13 Å
B ×18 at 0.9984 0.3333 0.8333; neighbours 3 B at 1.75–1.77 Å, 2 Co at 2.13 Å, 4 Ho at 2.61 Å
Volume 175.0 Å³ per formula unit, formation energy -5.61 eV per formula unit

### KNa2FeO3
Space group Pnma (No. 62), 28 atoms in the conventional cell
Cell: a = 6.513 Å, b = 6.192 Å, c = 10.132 Å
K ×4 at 0.1621 0.2500 0.5351; neighbours 7 O at 2.71–3.26 Å
Na ×8 at 0.5099 0.4913 0.2690; neighbours 5 O at 2.29–2.77 Å
Fe ×4 at 0.6698 0.2500 0.5107; neighbours 4 O at 1.85–1.91 Å
O ×4 at 0.3374 0.2500 0.1364; neighbours 1 Fe at 1.85 Å, 4 Na at 2.30–2.77 Å, 3 K at 2.74–3.26 Å
O ×4 at 0.5000 0.5000 0.5000; neighbours 2 Fe at 1.91 Å, 2 Na at 2.34 Å, 2 K at 2.71 Å
O ×4 at 0.7827 0.2500 0.6778; neighbours 1 Fe at 1.85 Å, 4 Na at 2.29–2.55 Å, 2 K at 2.86–3.01 Å
Volume 102.1 Å³ per formula unit, formation energy -12.03 eV per formula unit

### Nd4NiCd
Space group F-43m (No. 216), 96 atoms in the conventional cell
Cell: a = 13.723 Å
Nd ×16 at 0.5988 0.5988 0.0988; neighbours 3 Ni at 2.84 Å, 3 Cd at 3.46 Å, 9 Nd at 3.52–3.84 Å
Nd ×24 at 0.4403 0.7500 0.2500; neighbours 2 Ni at 2.84 Å, 2 Cd at 3.52 Å, 10 Nd at 3.63–3.69 Å
Nd ×24 at 0.3140 0.0000 0.0000; neighbours 2 Cd at 3.33 Å, 2 Ni at 3.52 Å, 10 Nd at 3.52–3.63 Å
Cd ×16 at 0.3290 0.8290 0.8290; neighbours 3 Cd at 3.07 Å, 9 Nd at 3.33–3.52 Å
Ni ×16 at 0.8923 0.8923 0.8923; neighbours 9 Nd at 2.84–3.52 Å
Volume 161.5 Å³ per formula unit, formation energy -1.60 eV per formula unit

### BaCuLaTiO6
Space group F-43m (No. 216), 40 atoms in the conventional cell
Cell: a = 7.820 Å
Ba ×4 at 0.5000 0.5000 0.5000; neighbours 12 O at 2.76 Å
La ×4 at 0.0000 0.5000 0.5000; neighbours 12 O at 2.76 Å
Ti ×4 at 0.7500 0.7500 0.2500; neighbours 6 O at 1.94 Å
Cu ×4 at 0.7500 0.7500 0.7500; neighbours 6 O at 1.97 Å
O ×24 at 0.5019 0.7500 0.2500; neighbours 1 Ti at 1.94 Å, 1 Cu at 1.97 Å, 2 La at 2.76 Å, 2 Ba at 2.76 Å
Volume 119.5 Å³ per formula unit, formation energy -27.39 eV per formula unit

### K2CdSiO4
Space group Pca2_1 (No. 29), 64 atoms in the conventional cell
Cell: a = 11.183 Å, b = 5.584 Å, c = 15.860 Å
K ×4 at 0.9908 0.9831 0.0580; neighbours 5 O at 2.59–2.93 Å
K ×4 at 0.7414 0.9597 0.1801; neighbours 9 O at 2.67–3.55 Å
K ×4 at 0.0149 0.5022 0.9398; neighbours 6 O at 2.57–3.11 Å
K ×4 at 0.2684 0.5510 0.8146; neighbours 9 O at 2.67–3.55 Å
Cd ×4 at 0.9875 0.4842 0.1881; neighbours 4 O at 2.15 Å
Cd ×4 at 0.2574 0.0374 0.9357; neighbours 4 O at 2.13–2.16 Å
Si ×4 at 0.0095 0.0252 0.8091; neighbours 4 O at 1.63 Å
Si ×4 at 0.7327 0.4829 0.0674; neighbours 4 O at 1.63 Å
O ×4 at 0.6937 0.2375 0.0188; neighbours 1 Si at 1.63 Å, 1 Cd at 2.14 Å, 4 K at 2.66–3.55 Å
O ×4 at 0.6098 0.6300 0.0904; neighbours 1 Si at 1.64 Å, 1 Cd at 2.16 Å, 3 K at 2.59–2.75 Å
O ×4 at 0.8038 0.4201 0.1544; neighbours 1 Si at 1.63 Å, 1 Cd at 2.15 Å, 3 K at 2.67–3.12 Å
O ×4 at 0.0290 0.8514 0.2193; neighbours 1 Si at 1.64 Å, 1 Cd at 2.16 Å, 4 K at 2.67–3.33 Å
O ×4 at 0.3154 0.3430 0.0082; neighbours 1 Si at 1.64 Å, 1 Cd at 2.16 Å, 4 K at 2.63–3.33 Å
O ×4 at 0.4212 0.8898 0.8857; neighbours 1 Si at 1.64 Å, 1 Cd at 2.16 Å, 3 K at 2.57–2.93 Å
O ×4 at 0.1455 0.1201 0.8307; neighbours 1 Si at 1.65 Å, 1 Cd at 2.13 Å, 4 K at 2.74–3.47 Å
O ×4 at 0.0015 0.7344 0.7999; neighbours 1 Si at 1.63 Å, 1 Cd at 2.16 Å, 4 K at 2.57–3.55 Å
Volume 123.8 Å³ per formula unit, formation energy -18.55 eV per formula unit

* * *

# Crystal structures of Na2MnFeF7 (±7 kJ/mol)

1) P3_1, 141.6 Å³ per formula unit, energy above the lowest 0.0 kJ/mol
   Na: 6 to 7 F at 2.14–2.78 Å
   Mn: 6 F at 2.04–2.17 Å
   Fe: 6 F at 1.90–1.96 Å
   F: 0 to 2 Mn at 2.04–2.17 Å, 1 to 3 Na at 2.14–2.78 Å, 0 to 1 Fe at 1.90–1.96 Å
2) Imma, 144.9 Å³ per formula unit, energy above the lowest 10.9 kJ/mol
   Na: 8 F at 2.21–2.80 Å
   Mn: 6 F at 2.04–2.07 Å
   Fe: 6 F at 1.92–1.96 Å
   F: 0 to 1 Fe at 1.92–1.96 Å, 2 to 3 Na at 2.21–2.80 Å, 0 to 2 Mn at 2.04–2.07 Å

* * *

# Crystal structures of Fe5O3F7 (±2 kcal/mol)

a) Pc, 168.4 Å³ per formula unit, relative energy 3.8 kcal/mol; a = 4.676 Å, b = 4.660 Å, c = 16.120 Å, β = 106.5 °
   Fe: 1 to 2 O at 1.85–1.99 Å, 4 to 5 F at 1.98–2.21 Å
   O: 3 Fe at 1.85–1.99 Å
   F: 3 Fe at 1.98–2.21 Å
b) P1, 167.8 Å³ per formula unit, relative energy 3.8 kcal/mol; a = 4.669 Å, b = 4.674 Å, c = 15.385 Å, α = 89.9 °, β = 90.0 °, γ = 88.1 °
   Fe: 1 to 3 O at 1.85–1.99 Å, 3 to 5 F at 1.98–2.23 Å
   O: 3 Fe at 1.85–1.99 Å
   F: 3 Fe at 1.98–2.23 Å
c) Pm, 168.1 Å³ per formula unit, relative energy 0.0 kcal/mol; a = 4.653 Å, b = 15.499 Å, c = 4.663 Å, β = 90.3 °
   Fe: 1 to 2 O at 1.85–1.99 Å, 4 to 5 F at 1.97–2.17 Å
   O: 3 Fe at 1.85–1.99 Å
   F: 3 Fe at 1.97–2.17 Å

* * *

# Crystal structures of MgFe8O14F2 (±16 kJ/mol)

1) P1, 261.0 Å³ per formula unit, relative energy 0.0 kJ/mol; a = 5.516 Å, b = 7.261 Å, c = 7.416 Å, α = 83.1 °, β = 69.2 °, γ = 70.1 °
   Mg: 1 F at 1.92 Å, 5 O at 1.99–2.08 Å
   Fe: 5 to 6 O at 1.77–2.46 Å, 0 to 1 F at 2.04–2.12 Å
   O: 2 to 3 Fe at 1.77–2.46 Å, 0 to 1 Mg at 1.99–2.08 Å
   F: 2 to 3 Fe at 2.04–2.12 Å, 0 to 1 Mg at 1.92 Å
2) P1, 285.9 Å³ per formula unit, relative energy 272.2 kJ/mol; a = 4.980 Å, b = 5.002 Å, c = 11.867 Å, α = 86.6 °, β = 86.5 °, γ = 75.9 °
   Mg: 4 O at 1.89–2.04 Å
   Fe: 4 to 6 O at 1.75–2.15 Å, 0 to 1 F at 1.92–2.07 Å
   O: 2 to 3 Fe at 1.75–2.15 Å, 0 to 1 Mg at 1.89–2.04 Å
   F: 2 to 3 Fe at 1.92–2.07 Å
3) P1, 266.2 Å³ per formula unit, relative energy 101.0 kJ/mol; a = 4.862 Å, b = 4.905 Å, c = 11.205 Å, α = 88.8 °, β = 89.3 °, γ = 85.3 °
   Mg: 5 O at 1.90–2.27 Å, 1 F at 2.04 Å
   Fe: 4 to 6 O at 1.72–2.18 Å, 0 to 1 F at 1.95–2.44 Å
   O: 2 to 3 Fe at 1.72–2.18 Å, 0 to 1 Mg at 1.90–2.27 Å
   F: 2 to 3 Fe at 1.95–2.44 Å, 0 to 1 Mg at 2.04 Å
4) P1, 267.1 Å³ per formula unit, relative energy 12.8 kJ/mol; a = 5.590 Å, b = 7.100 Å, c = 7.482 Å, α = 82.8 °, β = 71.4 °, γ = 71.7 °
   Mg: 5 O at 1.97–2.10 Å, 1 F at 2.03 Å
   Fe: 4 to 6 O at 1.79–2.25 Å, 0 to 1 F at 2.01–2.34 Å
   O: 2 to 3 Fe at 1.79–2.25 Å, 0 to 1 Mg at 1.97–2.10 Å
   F: 0 to 1 Mg at 2.03 Å, 2 to 3 Fe at 2.01–2.34 Å

* * *

# Relaxed crystal structures (±0.7 kcal/mol per atom)

### Fe10O11F9
Space group P1 (No. 1), 30 atoms in the conventional cell
Cell: a = 4.594 Å, b = 4.600 Å, c = 15.071 Å, α = 89.61 °, β = 89.61 °, γ = 88.96 °
Fe ×1 at 0.9815 0.9476 0.0065; neighbours 4 O at 1.91–1.99 Å, 2 F at 2.10–2.14 Å
Fe ×1 at 0.0503 0.0162 0.1938; neighbours 4 O at 1.91–1.99 Å, 2 F at 2.10–2.14 Å
Fe ×1 at 0.9876 0.9496 0.3976; neighbours 3 O at 1.87–1.90 Å, 3 F at 2.05–2.14 Å
Fe ×1 at 0.0466 0.0092 0.5996; neighbours 3 O at 1.88 Å, 3 F at 2.08–2.11 Å
Fe ×1 at 0.0427 0.0033 0.8026; neighbours 3 O at 1.88–1.90 Å, 3 F at 2.05–2.12 Å
Fe ×1 at 0.5130 0.4838 0.1000; neighbours 4 O at 1.85–1.92 Å, 2 F at 2.09 Å
Fe ×1 at 0.4830 0.5227 0.4996; neighbours 3 O at 1.87–1.93 Å, 3 F at 2.04 Å
Fe ×1 at 0.4857 0.5264 0.2992; neighbours 3 O at 1.86–1.96 Å, 3 F at 1.99–2.06 Å
Fe ×1 at 0.4571 0.4959 0.7004; neighbours 3 O at 1.88 Å, 3 F at 2.04–2.12 Å
Fe ×1 at 0.4729 0.5130 0.9008; neighbours 3 O at 1.86–1.96 Å, 3 F at 2.00–2.05 Å
O ×1 at 0.2160 0.7820 0.1001; neighbours 3 Fe at 1.92 Å
O ×1 at 0.1954 0.8142 0.2978; neighbours 3 Fe at 1.86–1.93 Å
O ×1 at 0.1901 0.8096 0.4990; neighbours 3 Fe at 1.87–1.90 Å
O ×1 at 0.1960 0.8148 0.7005; neighbours 3 Fe at 1.88–1.90 Å
O ×1 at 0.1829 0.8011 0.9025; neighbours 3 Fe at 1.86–1.93 Å
O ×1 at 0.3318 0.3167 0.1974; neighbours 3 Fe at 1.85–1.96 Å
O ×1 at 0.3109 0.3152 0.5981; neighbours 3 Fe at 1.88–1.93 Å
O ×1 at 0.3065 0.3107 0.8020; neighbours 3 Fe at 1.88–1.93 Å
O ×1 at 0.6814 0.6650 0.0028; neighbours 3 Fe at 1.85–1.96 Å
O ×1 at 0.6847 0.6849 0.3996; neighbours 3 Fe at 1.87–1.93 Å
O ×1 at 0.8017 0.1952 0.1001; neighbours 3 Fe at 1.86–1.99 Å
F ×1 at 0.2868 0.2815 0.9981; neighbours 3 Fe at 2.00–2.10 Å
F ×1 at 0.2872 0.2994 0.3993; neighbours 3 Fe at 2.05–2.14 Å
F ×1 at 0.7166 0.7102 0.2021; neighbours 3 Fe at 1.99–2.10 Å
F ×1 at 0.7012 0.7127 0.6009; neighbours 3 Fe at 2.04–2.12 Å
F ×1 at 0.6976 0.7076 0.7997; neighbours 3 Fe at 2.05–2.12 Å
F ×1 at 0.7959 0.2009 0.4996; neighbours 3 Fe at 2.04–2.11 Å
F ×1 at 0.8033 0.2058 0.3004; neighbours 3 Fe at 2.05–2.14 Å
F ×1 at 0.7887 0.1914 0.8998; neighbours 3 Fe at 2.05–2.14 Å
F ×1 at 0.8048 0.2136 0.7000; neighbours 3 Fe at 2.04–2.12 Å
Volume 318.4 Å³ per formula unit, formation energy −1385 kcal/mol

### Fe10O9F11
Space group C2 (No. 5), 60 atoms in the conventional cell
Cell: a = 6.325 Å, b = 6.800 Å, c = 15.175 Å, β = 90.28 °
Fe ×4 at 0.9939 0.9999 0.7989; neighbours 2 O at 1.87–1.89 Å, 4 F at 2.02–2.04 Å
Fe ×2 at 0.5000 0.5014 0.0000; neighbours 2 O at 1.88 Å, 4 F at 2.02 Å
Fe ×4 at 0.9686 0.0112 0.4058; neighbours 2 O at 1.84–1.89 Å, 4 F at 2.02–2.08 Å
Fe ×4 at 0.4997 0.0007 0.9027; neighbours 4 O at 1.95–2.01 Å, 2 F at 2.07 Å
Fe ×4 at 0.5125 0.0042 0.2910; neighbours 3 O at 1.88–1.94 Å, 3 F at 2.08–2.17 Å
Fe ×2 at 0.5000 0.9686 0.5000; neighbours 3 O at 1.89–1.92 Å, 3 F at 2.06–2.25 Å
O ×2 at 0.5000 0.6905 0.5000; neighbours 3 Fe at 1.89 Å
O ×4 at 0.2926 0.0022 0.8018; neighbours 3 Fe at 1.88–2.01 Å
O ×4 at 0.2975 0.0009 0.0001; neighbours 3 Fe at 1.88–1.96 Å
O ×4 at 0.3014 0.0015 0.2005; neighbours 3 Fe at 1.87–2.01 Å
O ×4 at 0.3209 0.9991 0.6010; neighbours 3 Fe at 1.84–1.94 Å
F ×4 at 0.4975 0.6965 0.8992; neighbours 3 Fe at 2.02–2.07 Å
F ×4 at 0.4977 0.6963 0.3026; neighbours 3 Fe at 2.02–2.10 Å
F ×4 at 0.2864 0.9936 0.3981; neighbours 3 Fe at 2.02–2.17 Å
F ×4 at 0.4979 0.3053 0.8994; neighbours 3 Fe at 2.02–2.07 Å
F ×4 at 0.4958 0.3081 0.3040; neighbours 3 Fe at 2.04–2.08 Å
F ×2 at 0.5000 0.2987 0.5000; neighbours 3 Fe at 2.04–2.25 Å
Volume 326.3 Å³ per formula unit, formation energy −1448 kcal/mol